## Crystal structures (calculated, ±0.03 eV per atom)

CuBiS2
Space group Pnma (No. 62), 16 atoms in the conventional cell
Cell: a = 6.119 Å, b = 3.897 Å, c = 14.490 Å
Cu ×4 at 0.7496 0.7500 0.3288; neighbours 4 S at 2.29–2.33 Å
Bi ×4 at 0.2300 0.7500 0.9365; neighbours 5 S at 2.54–3.14 Å
S ×4 at 0.1248 0.2500 0.8208; neighbours 2 Cu at 2.29 Å, 2 Bi at 2.65 Å
S ×4 at 0.6376 0.7500 0.9028; neighbours 2 Cu at 2.33 Å, 3 Bi at 2.54–3.14 Å
Volume 86.4 Å³ per formula unit, formation energy -1.27 eV per formula unit

Cu4Bi4S9
Space group Pnma (No. 62), 68 atoms in the conventional cell
Cell: a = 31.436 Å, b = 3.919 Å, c = 11.587 Å
Cu ×4 at 0.8044 0.7500 0.9240; neighbours 4 S at 2.28–2.34 Å
Cu ×4 at 0.8094 0.2500 0.3369; neighbours 4 S at 2.23–2.87 Å
Cu ×4 at 0.5164 0.2500 0.4118; neighbours 4 S at 2.26–2.55 Å
Cu ×4 at 0.8637 0.7500 0.3814; neighbours 4 S at 2.27–2.41 Å
Bi ×4 at 0.2793 0.7500 0.8611; neighbours 5 S at 2.56–3.07 Å
Bi ×4 at 0.8920 0.2500 0.7324; neighbours 7 S at 2.59–3.40 Å
Bi ×4 at 0.5912 0.7500 0.5991; neighbours 7 S at 2.63–3.12 Å
Bi ×4 at 0.0272 0.2500 0.6335; neighbours 6 S at 2.68–3.04 Å
S ×4 at 0.2356 0.7500 0.5140; neighbours 2 Cu at 2.23–2.28 Å, 2 Bi at 2.68 Å
S ×4 at 0.8157 0.2500 0.8173; neighbours 2 Cu at 2.34 Å, 3 Bi at 2.59–3.07 Å
S ×4 at 0.8574 0.7500 0.5768; neighbours 1 Cu at 2.27 Å, 3 Bi at 2.56–2.88 Å
S ×4 at 0.5996 0.7500 0.8248; neighbours 3 Cu at 2.37–2.87 Å, 3 Bi at 2.63–3.04 Å
S ×4 at 0.4793 0.7500 0.3684; neighbours 3 Cu at 2.34–2.55 Å, 3 Bi at 2.73–2.98 Å
S ×4 at 0.5879 0.2500 0.3892; neighbours 1 Cu at 2.26 Å, 4 Bi at 2.75–3.12 Å
S ×4 at 0.9695 0.7500 0.6180; neighbours 5 Bi at 2.68–3.40 Å
S ×4 at 0.3076 0.7500 0.2598; neighbours 1 S at 2.10 Å, 3 Cu at 2.26–2.41 Å
S ×4 at 0.6547 0.2500 0.5909; neighbours 1 S at 2.10 Å, 1 Cu at 2.32 Å, 2 Bi at 2.80 Å
Volume 356.9 Å³ per formula unit, formation energy -5.15 eV per formula unit